Crystal structures (computed, ±5 kJ/mol per atom)

BaCdSn
Space group C2/m (No. 12), 12 atoms in the conventional cell
Cell: a = 11.908 Å, b = 5.143 Å, c = 8.358 Å, β = 134.19 °
Ba ×4 at 0.9538 0.5000 0.7043
Cd ×4 at 0.8415 0.0000 0.2750
Sn ×4 at 0.6613 0.5000 0.1006
Volume 91.8 Å³ per formula unit, formation energy -182 kJ/mol

Ba2CdTe3
Space group Pnma (No. 62), 24 atoms in the conventional cell
Cell: a = 9.775 Å, b = 4.721 Å, c = 18.958 Å
Ba ×4 at 0.2534 0.7500 0.0378
Ba ×4 at 0.4288 0.7500 0.7862
Cd ×4 at 0.1304 0.2500 0.8643
Te ×4 at 0.1115 0.7500 0.4282
Te ×4 at 0.9882 0.7500 0.9035
Te ×4 at 0.1957 0.2500 0.7204
Volume 218.7 Å³ per formula unit, formation energy -914 kJ/mol

Ba2CdTl
Space group Fm-3m (No. 225), 16 atoms in the conventional cell
Cell: a = 8.358 Å
Ba ×8 at 0.7500 0.7500 0.7500
Tl ×4 at 0.5000 0.5000 0.5000
Cd ×4 at 0.0000 0.0000 0.0000
Volume 146.0 Å³ per formula unit, formation energy -169 kJ/mol